Relaxed crystal structures (calculated, from a machine-learned potential, ±0.03 eV/atom)

Li2FeTi2O6
Space group Cmce (No. 64), 44 atoms in the conventional cell
Cell: a = 8.965 Å, b = 5.088 Å, c = 10.291 Å
Li ×8 at 0.7500 0.4244 0.7500; neighbours 4 O at 1.97–2.05 Å
Ti ×8 at 0.6637 0.5000 0.5000; neighbours 6 O at 1.94–1.98 Å
Fe ×4 at 0.5000 0.5000 0.0000; neighbours 6 O at 1.99–2.23 Å
O ×16 at 0.6878 0.3142 0.1090; neighbours 2 Ti at 1.96–1.98 Å, 2 Li at 1.97–2.05 Å, 1 Fe at 2.23 Å
O ×8 at 0.0000 0.1591 0.5945; neighbours 2 Ti at 1.94 Å, 1 Fe at 1.99 Å
Volume 117.4 Å³ per formula unit, formation energy -2.635 eV/atom

LiFeTiO4
Space group P2_1/c (No. 14), 28 atoms in the conventional cell
Cell: a = 2.956 Å, b = 10.057 Å, c = 9.724 Å, β = 90.34 °
Li ×4 at 0.7636 0.8551 0.1110; neighbours 4 O at 1.87–2.09 Å
Ti ×4 at 0.2834 0.1317 0.2143; neighbours 6 O at 1.82–2.18 Å
Fe ×4 at 0.7494 0.3683 0.9963; neighbours 6 O at 1.96–2.06 Å
O ×4 at 0.7527 0.5310 0.1083; neighbours 3 Fe at 1.97–2.06 Å, 1 Ti at 2.00 Å
O ×4 at 0.7568 0.0382 0.1440; neighbours 2 Ti at 1.82–1.94 Å, 1 Li at 1.87 Å
O ×4 at 0.2496 0.2604 0.0679; neighbours 1 Ti at 1.93 Å, 2 Fe at 1.96 Å, 1 Li at 2.09 Å
O ×4 at 0.2614 0.7379 0.1831; neighbours 2 Ti at 1.98–2.18 Å, 2 Li at 2.01–2.02 Å, 1 Fe at 2.05 Å
Volume 72.3 Å³ per formula unit, formation energy -2.515 eV/atom

Li3Fe3TiO8
Space group P6_3mc (No. 186), 30 atoms in the conventional cell
Cell: a = 5.812 Å, c = 9.446 Å
Li ×6 at 0.1765 0.3530 0.0580; neighbours 6 O at 1.95–2.23 Å
Ti ×2 at 0.3333 0.6667 0.5028; neighbours 6 O at 1.89–2.08 Å
Fe ×6 at 0.1695 0.3390 0.7845; neighbours 6 O at 1.98–2.06 Å
O ×6 at 0.1667 0.3334 0.4096; neighbours 1 Ti at 1.89 Å, 2 Fe at 2.06 Å, 2 Li at 2.23 Å
O ×6 at 0.4828 0.5172 0.6541; neighbours 2 Li at 1.95 Å, 2 Fe at 2.00 Å, 1 Ti at 2.08 Å
O ×2 at 0.0000 0.0000 0.1783; neighbours 3 Fe at 1.98 Å, 3 Li at 2.11 Å
O ×2 at 0.3333 0.6667 0.9041; neighbours 3 Fe at 2.00 Å, 3 Li at 2.15 Å
Volume 138.2 Å³ per formula unit, formation energy -2.199 eV/atom
Same arrangement of atoms: Li3Co3NiO8, Li3Co3TiO8, Li3MnFe3O8

Li6Fe5TiO12
Space group C2 (No. 5), 48 atoms in the conventional cell
Cell: a = 5.051 Å, b = 8.750 Å, c = 10.010 Å, β = 99.66 °
Li ×4 at 0.9142 0.1681 0.7452; neighbours 6 O at 2.08–2.19 Å
Li ×4 at 0.4143 0.3335 0.7453; neighbours 6 O at 2.08–2.18 Å
Li ×4 at 0.5843 0.0007 0.2547; neighbours 6 O at 2.08–2.18 Å
Ti ×2 at 0.0000 0.0006 0.5000; neighbours 6 O at 1.96 Å
Fe ×2 at 0.0000 0.4998 0.0000; neighbours 6 O at 2.02 Å
Fe ×2 at 0.0000 0.3339 0.5000; neighbours 6 O at 2.08 Å
Fe ×2 at 0.5000 0.1672 0.5000; neighbours 6 O at 2.03 Å
Fe ×2 at 0.5000 0.3332 0.0000; neighbours 6 O at 2.03 Å
Fe ×2 at 0.0000 0.1664 0.0000; neighbours 6 O at 2.03 Å
O ×4 at 0.3710 0.4998 0.1141; neighbours 3 Fe at 2.02 Å, 3 Li at 2.18 Å
O ×4 at 0.7181 0.0046 0.6134; neighbours 1 Ti at 1.96 Å, 2 Fe at 2.03–2.08 Å, 3 Li at 2.08–2.18 Å
O ×4 at 0.1278 0.3331 0.8842; neighbours 3 Fe at 2.03 Å, 3 Li at 2.16 Å
O ×4 at 0.6284 0.1668 0.8850; neighbours 3 Fe at 2.03 Å, 3 Li at 2.17 Å
O ×4 at 0.2036 0.1584 0.6133; neighbours 1 Ti at 1.96 Å, 2 Fe at 2.03–2.08 Å, 3 Li at 2.08–2.18 Å
O ×4 at 0.6915 0.3387 0.6133; neighbours 1 Ti at 1.96 Å, 2 Fe at 2.03–2.08 Å, 3 Li at 2.08–2.18 Å
Volume 218.1 Å³ per formula unit, formation energy -2.096 eV/atom

Li2FeTiO4
Space group C2 (No. 5), 64 atoms in the conventional cell
Cell: a = 18.150 Å, b = 5.743 Å, c = 5.735 Å, β = 108.15 °
Li ×4 at 0.1249 0.7534 0.3764; neighbours 6 O at 2.03–2.13 Å
Li ×4 at 0.1249 0.2524 0.8727; neighbours 6 O at 2.02–2.14 Å
Li ×4 at 0.2478 0.4943 0.7544; neighbours 6 O at 1.99–2.43 Å
Li ×2 at 0.5000 0.9893 0.0000; neighbours 6 O at 1.99–2.38 Å
Li ×2 at 0.5000 0.5017 0.5000; neighbours 6 O at 2.02–2.39 Å
Ti ×2 at 0.0000 0.4802 0.5000; neighbours 6 O at 1.91–2.13 Å
Ti ×2 at 0.0000 0.9790 0.0000; neighbours 6 O at 1.92–2.16 Å, 2 Fe at 2.83 Å
Ti ×4 at 0.2510 0.9779 0.7497; neighbours 6 O at 1.90–2.17 Å, 1 Fe at 2.80 Å
Fe ×4 at 0.1208 0.7562 0.8723; neighbours 6 O at 1.98–2.24 Å, 1 Ti at 2.83 Å
Fe ×4 at 0.3707 0.7549 0.6238; neighbours 6 O at 1.98–2.24 Å, 1 Ti at 2.80 Å
O ×4 at 0.1376 0.5138 0.1291; neighbours 1 Ti at 1.93 Å, 2 Fe at 1.98–2.09 Å, 3 Li at 2.04–2.38 Å
O ×4 at 0.1384 0.9988 0.6462; neighbours 1 Ti at 1.94 Å, 2 Fe at 2.00–2.10 Å, 3 Li at 2.02–2.39 Å
O ×4 at 0.3875 0.9976 0.3953; neighbours 1 Ti at 1.94 Å, 2 Fe at 2.00–2.11 Å, 3 Li at 2.03–2.33 Å
O ×4 at 0.3884 0.5145 0.8816; neighbours 1 Ti at 1.94 Å, 2 Fe at 1.98–2.09 Å, 3 Li at 2.03–2.43 Å
O ×4 at 0.0013 0.7528 0.2486; neighbours 2 Ti at 1.92–2.13 Å, 3 Li at 2.04–2.13 Å, 1 Fe at 2.11 Å
O ×4 at 0.0007 0.2544 0.7453; neighbours 2 Ti at 1.91–2.16 Å, 3 Li at 1.99–2.14 Å, 1 Fe at 2.24 Å
O ×4 at 0.2513 0.2512 0.4999; neighbours 2 Ti at 1.93–2.13 Å, 3 Li at 2.04–2.13 Å, 1 Fe at 2.11 Å
O ×4 at 0.2508 0.7538 0.9938; neighbours 2 Ti at 1.90–2.17 Å, 3 Li at 1.99–2.14 Å, 1 Fe at 2.24 Å
Volume 71.0 Å³ per formula unit, formation energy -2.482 eV/atom

LiFeTiO4
Space group P1 (No. 1), 7 atoms in the conventional cell
Cell: a = 3.885 Å, b = 3.933 Å, c = 5.343 Å, α = 111.55 °, β = 111.30 °, γ = 90.03 °
Li ×1 at 0.4991 0.5384 0.0786; neighbours 5 O at 1.97–2.28 Å
Ti ×1 at 0.7629 0.2580 0.5339; neighbours 6 O at 1.82–2.11 Å
Fe ×1 at 0.9692 0.0102 0.0204; neighbours 6 O at 1.98–2.08 Å
O ×1 at 0.9418 0.4811 0.9608; neighbours 1 Ti at 1.96 Å, 2 Fe at 1.98 Å, 2 Li at 2.01 Å
O ×1 at 0.7512 0.7911 0.5777; neighbours 2 Ti at 1.94–2.02 Å, 1 Fe at 2.03 Å, 1 Li at 2.28 Å
O ×1 at 0.5111 0.0519 0.1042; neighbours 2 Li at 1.97 Å, 1 Ti at 1.97 Å, 2 Fe at 1.98 Å
O ×1 at 0.1956 0.2385 0.4744; neighbours 2 Ti at 1.82–2.11 Å, 1 Fe at 2.08 Å
Volume 69.9 Å³ per formula unit, formation energy -2.494 eV/atom

Li2FeTiO4
Space group Pnma (No. 62), 32 atoms in the conventional cell
Cell: a = 5.889 Å, b = 5.906 Å, c = 8.371 Å
Li ×4 at 0.5000 0.0000 0.5000; neighbours 6 O at 2.05–2.16 Å
Li ×4 at 0.2490 0.7500 0.2590; neighbours 6 O at 2.15–2.33 Å
Ti ×4 at 0.2695 0.2500 0.2406; neighbours 6 O at 1.89–2.09 Å
Fe ×4 at 0.5000 0.5000 0.0000; neighbours 6 O at 2.02–2.13 Å
O ×4 at 0.2583 0.7500 0.5154; neighbours 1 Ti at 1.89 Å, 3 Li at 2.05–2.15 Å, 2 Fe at 2.12 Å
O ×4 at 0.7328 0.2500 0.0190; neighbours 2 Fe at 2.02 Å, 1 Ti at 2.02 Å, 3 Li at 2.16–2.33 Å
O ×8 at 0.5020 0.9790 0.7455; neighbours 2 Ti at 1.91–2.09 Å, 3 Li at 2.06–2.18 Å, 1 Fe at 2.13 Å
Volume 72.8 Å³ per formula unit, formation energy -2.485 eV/atom

Li2FeTiO4
Space group C2/m (No. 12), 32 atoms in the conventional cell
Cell: a = 10.223 Å, b = 5.887 Å, c = 5.114 Å, β = 109.36 °
Li ×2 at 0.5000 0.0000 0.5000; neighbours 6 O at 2.17–2.23 Å
Li ×2 at 0.5000 0.5000 0.5000; neighbours 6 O at 2.20 Å
Li ×4 at 0.5000 0.7570 0.0000; neighbours 6 O at 2.05–2.13 Å
Ti ×4 at 0.2501 0.0000 0.0256; neighbours 6 O at 1.87–2.06 Å, 2 Fe at 2.84 Å
Fe ×4 at 0.2500 0.7500 0.5000; neighbours 6 O at 2.02–2.13 Å, 2 Ti at 2.84 Å
O ×4 at 0.3585 0.0000 0.7503; neighbours 2 Fe at 2.02 Å, 1 Ti at 2.06 Å, 3 Li at 2.13–2.23 Å
O ×4 at 0.3725 0.5000 0.7717; neighbours 1 Ti at 1.87 Å, 3 Li at 2.08–2.20 Å, 2 Fe at 2.12 Å
O ×8 at 0.3660 0.2466 0.2224; neighbours 2 Ti at 1.93–2.06 Å, 3 Li at 2.05–2.20 Å, 1 Fe at 2.13 Å
Volume 72.6 Å³ per formula unit, formation energy -2.485 eV/atom